## Crystal structures of NaV3O8 (computed, machine-learned potential, ±8 kJ/mol)

A) P2_1/m, 154.8 Å³ per formula unit, energy above the lowest 24.0 kJ/mol
   Na: 6 O at 2.31–2.76 Å
   V: 5 to 6 O at 1.60–2.32 Å
   O: 1 to 3 V at 1.60–2.32 Å, 0 to 1 Na at 2.31–2.76 Å

B) P-1, 147.9 Å³ per formula unit, energy above the lowest 0.0 kJ/mol
   Na: 6 O at 2.33–2.41 Å
   V: 5 to 6 O at 1.60–2.31 Å
   O: 1 to 4 V at 1.60–2.31 Å, 0 to 2 Na at 2.33–2.41 Å

## Crystal structures of Na3V5O10 (±12 kJ/mol)

a) P-1, 203.0 Å³ per formula unit, relative energy 0.0 kJ/mol; a = 7.085 Å, b = 7.861 Å, c = 8.151 Å, α = 110.8 °, β = 92.6 °, γ = 104.6 °
   Na: 6 O at 2.33–2.43 Å
   V: 6 O at 1.85–2.06 Å, 0 to 2 V at 2.81–2.86 Å
   O: 3 V at 1.85–2.06 Å, 1 to 2 Na at 2.33–2.43 Å

b) P1, 202.7 Å³ per formula unit, relative energy 0.0 kJ/mol; a = 5.096 Å, b = 6.454 Å, c = 12.929 Å, α = 91.2 °, β = 96.5 °, γ = 106.1 °
   Na: 6 O at 2.35–2.41 Å
   V: 6 O at 1.82–2.07 Å, 0 to 2 V at 2.80–2.87 Å
   O: 3 V at 1.82–2.07 Å, 1 to 2 Na at 2.35–2.41 Å

## Crystal structures of NaVO3 (±3 kJ/mol)

a) C2/c, 68.5 Å³ per formula unit, energy above the lowest 1.5 kJ/mol
   Na: 6 O at 2.30–2.37 Å
   Na: 6 O at 2.37–2.56 Å
   V: 4 O at 1.64–1.81 Å
   O: 2 V at 1.81 Å, 1 Na at 2.56 Å
   O: 1 V at 1.64 Å, 2 Na at 2.30–2.50 Å
   O: 1 V at 1.65 Å, 3 Na at 2.36 Å

b) R3m, 54.4 Å³ per formula unit, energy above the lowest 33.2 kJ/mol
   Na: 12 O at 2.47–2.96 Å
   V: 6 O at 1.70–2.14 Å
   O: 2 V at 1.70–2.14 Å, 4 Na at 2.47–2.96 Å

c) Pnma, 67.4 Å³ per formula unit, energy above the lowest 0.0 kJ/mol
   Na: 6 O at 2.30–2.56 Å
   V: 5 O at 1.63–2.00 Å
   O: 1 V at 1.66 Å, 3 Na at 2.30–2.41 Å
   O: 1 V at 1.63 Å, 2 Na at 2.39 Å
   O: 3 V at 1.91–2.00 Å, 1 Na at 2.56 Å

## Relaxed crystal structure (±0.03 eV/atom)

### Na5VO5
Space group Pbcm (No. 57), 44 atoms in the conventional cell
Cell: a = 5.746 Å, b = 15.946 Å, c = 6.560 Å
Na ×4 at 0.5191 0.7500 0.0000; neighbours 4 O at 2.25–2.43 Å
Na ×8 at 0.2184 0.9182 0.9850; neighbours 5 O at 2.26–2.48 Å
Na ×4 at 0.0061 0.7692 0.7500; neighbours 5 O at 2.23–2.49 Å
Na ×4 at 0.6731 0.9156 0.7500; neighbours 5 O at 2.29–2.51 Å
V ×4 at 0.2134 0.4071 0.2500; neighbours 4 O at 1.71 Å
O ×4 at 0.6416 0.1727 0.2500; neighbours 6 Na at 2.23–2.29 Å
O ×8 at 0.8439 0.8467 0.4611; neighbours 1 V at 1.72 Å, 5 Na at 2.40–2.49 Å
O ×4 at 0.9803 0.9887 0.2500; neighbours 1 V at 1.71 Å, 5 Na at 2.43–2.51 Å
O ×4 at 0.5075 0.9459 0.2500; neighbours 1 V at 1.72 Å, 3 Na at 2.44 Å
Volume 150.3 Å³ per formula unit, formation energy -2.072 eV/atom

## Crystal structures of NaV2O4 (±5 kJ/mol)

A) C2, 82.3 Å³ per formula unit, relative energy 29.1 kJ/mol
   Na: 6 O at 2.29–2.71 Å
   V: 6 O at 1.84–2.06 Å, 2 V at 2.79–2.86 Å
   O: 3 V at 1.84–2.06 Å, 1 to 2 Na at 2.29–2.71 Å
B) Pnma, 69.9 Å³ per formula unit, relative energy 0.0 kJ/mol
   Na: 8 O at 2.33–2.61 Å
   V: 6 O at 1.84–2.06 Å
   O: 3 V at 1.84–2.06 Å, 2 Na at 2.33–2.61 Å
C) P2_1/m, 82.2 Å³ per formula unit, relative energy 25.6 kJ/mol
   Na: 6 O at 2.35–2.49 Å
   V: 6 O at 1.81–2.04 Å, 2 V at 2.82 Å
   O: 3 V at 1.81–2.04 Å, 1 to 2 Na at 2.35–2.49 Å

## Crystal structures of NaMgVO3 (±7 meV/atom)

1) Cm, 69.9 Å³ per formula unit, relative energy 0 meV/atom; a = 10.713 Å, b = 4.110 Å, c = 3.325 Å, β = 107.3 °
   Na (0.875, 0.500, 0.388): 8 O at 2.60–2.91 Å
   Mg (0.681, 0.000, 0.678): 5 O at 1.93–2.08 Å
   V (0.049, 0.000, 0.048): 5 O at 1.83–2.07 Å
   O (0.073, 0.500, 0.074): 2 Mg at 2.00 Å, 2 V at 2.07 Å, 2 Na at 2.61 Å
   O (0.870, 0.000, 0.862): 1 V at 1.83 Å, 1 Mg at 1.93 Å, 4 Na at 2.60–2.69 Å
   O (0.649, 0.500, 0.645): 2 V at 1.95 Å, 2 Mg at 2.08 Å, 2 Na at 2.80–2.91 Å

2) P4mm, 100.4 Å³ per formula unit, relative energy 271 meV/atom; a = 3.654 Å, c = 7.523 Å
   Na (0.500, 0.500, 0.557): 4 O at 2.68 Å
   Mg (0.500, 0.500, 0.075): 4 O at 2.01 Å
   V (0.000, 0.000, 0.874): 5 O at 1.66–1.95 Å
   O (0.500, 0.000, 0.965): 2 V at 1.95 Å, 2 Mg at 2.01 Å
   O (0.000, 0.000, 0.653): 1 V at 1.66 Å, 4 Na at 2.68 Å